Relaxed crystal structure (computed, ±0.07 eV per atom)

### Th2Ge
Space group I4/mcm (No. 140), 12 atoms in the conventional cell
Cell: a = 7.362 Å, c = 6.056 Å
Th ×8; neighbours 4 Ge at 3.14 Å, 11 Th at 3.40–3.90 Å
Ge ×4; neighbours 8 Th at 3.14 Å
Volume 82.1 Å³ per formula unit, formation energy -2.11 eV per formula unit